Polymorphs of Pa (computed, from a machine-learned potential, ±0.6 kJ/mol)

a) I4/mmm, 25.0 Å³ per formula unit, relative energy 0.0 kJ/mol
   Pa: 14 Pa at 3.21–3.95 Å

b) Fm-3m, 25.6 Å³ per formula unit, relative energy 2.7 kJ/mol
   Pa: 18 Pa at 3.31–4.68 Å

c) P6_3/mmc, 25.4 Å³ per formula unit, relative energy 4.2 kJ/mol
   Pa: 18 Pa at 3.19–4.67 Å

Polymorphs of PaAl3 (±0.6 kcal/mol)

a) P6_3/mmc, 77.3 Å³ per formula unit, energy above the lowest 0.0 kcal/mol; a = 6.250 Å, c = 4.571 Å
   Pa (0.333, 0.667, 0.750): 12 Al at 3.04–3.13 Å, 8 Pa at 4.27–4.57 Å
   Al (0.148, 0.295, 0.250): 6 Al at 2.77–2.79 Å, 4 Pa at 3.04–3.13 Å

b) Pm-3m, 78.4 Å³ per formula unit, energy above the lowest 0.0 kcal/mol; a = 4.280 Å
   Pa (0.000, 0.000, 0.000): 12 Al at 3.03 Å, 6 Pa at 4.28 Å
   Al (0.000, 0.500, 0.500): 4 Pa at 3.03 Å

Polymorphs of Mg16PaAl12 (±7 meV/atom)

A) I-43m, 577.2 Å³ per formula unit, energy above the lowest 0 meV/atom; a = 10.490 Å
   Mg: 5 to 6 Al at 2.84–3.18 Å, 6 to 8 Mg at 3.02–3.48 Å, 0 to 1 Pa at 3.28 Å
   Pa: 12 Al at 3.19 Å, 4 Mg at 3.28 Å
   Al: 3 Al at 2.67–2.76 Å, 7 Mg at 2.84–3.18 Å, 1 Pa at 3.19 Å
B) R3m, 579.9 Å³ per formula unit, energy above the lowest 14 meV/atom; a = 15.081 Å, c = 8.831 Å
   Mg: 3 to 8 Mg at 3.04–3.51 Å, 4 to 12 Al at 2.79–3.21 Å, 0 to 1 Pa at 3.11–3.56 Å
   Pa: 7 Mg at 3.11–3.56 Å, 9 Al at 3.18 Å
   Al: 3 Al at 2.66–2.77 Å, 6 to 8 Mg at 2.79–3.21 Å, 0 to 1 Pa at 3.18 Å

Polymorphs of Pa3Al (±3 kJ/mol)

a) Pm-3m, 93.3 Å³ per formula unit, relative energy 0.0 kJ/mol; a = 4.535 Å
   Pa (0.500, 0.000, 0.000): 4 Al at 3.21 Å, 14 Pa at 3.21–4.54 Å
   Al (0.500, 0.500, 0.500): 12 Pa at 3.21 Å

b) I4/mmm, 92.7 Å³ per formula unit, relative energy 4.5 kJ/mol; a = 4.516 Å, c = 9.094 Å
   Pa (0.500, 0.000, 0.750): 14 Pa at 3.19–4.55 Å, 4 Al at 3.20 Å
   Pa (0.500, 0.500, 0.000): 4 Al at 3.19 Å, 12 Pa at 3.20–4.52 Å
   Al (0.000, 0.000, 0.000): 12 Pa at 3.19 Å

Crystal structures (±1.5 kcal/mol per atom)

PaAs2
Space group P4/nmm (No. 129), 6 atoms in the conventional cell, origin choice 2
Cell: a = 3.964 Å, c = 8.169 Å
Pa ×2 at 0.2500 0.2500 0.2778; neighbours 9 As at 2.89–3.01 Å, 8 Pa at 3.96–4.59 Å
As ×2 at 0.2500 0.2500 0.6375; neighbours 5 Pa at 2.89–2.94 Å
As ×2 at 0.7500 0.2500 0.0000; neighbours 4 As at 2.80 Å, 4 Pa at 3.01 Å
Volume 64.2 Å³ per formula unit, formation energy -78 kcal/mol

---

MgV4O6F4
Space group P-1 (No. 2), 15 atoms in the conventional cell
Cell: a = 5.213 Å, b = 5.691 Å, c = 6.652 Å, α = 103.84 °, β = 108.40 °, γ = 98.06 °
Mg ×1 at 0.0000 0.0000 0.0000; neighbours 4 O at 1.96–2.11 Å, 2 F at 2.04 Å
V ×2 at 0.7896 0.3629 0.7774; neighbours 3 O at 1.62–1.96 Å, 2 F at 1.92–2.01 Å
V ×2 at 0.6131 0.1984 0.1957; neighbours 4 O at 1.87–2.07 Å, 2 F at 1.98–2.12 Å, 1 V at 2.79 Å
O ×2 at 0.9048 0.3509 0.0841; neighbours 3 V at 1.92–2.07 Å, 1 Mg at 2.11 Å
O ×2 at 0.6873 0.8907 0.0855; neighbours 2 V at 1.87–1.92 Å, 1 Mg at 1.96 Å
O ×2 at 0.4811 0.5206 0.2818; neighbours 2 V at 1.62–2.06 Å
F ×2 at 0.8668 0.2847 0.5088; neighbours 2 V at 1.92–1.98 Å
F ×2 at 0.6943 0.9917 0.7157; neighbours 2 V at 2.01–2.12 Å, 1 Mg at 2.04 Å
Volume 176.8 Å³ per formula unit, formation energy -949 kcal/mol

---

MnZn3
Space group Pm-3m (No. 221), 4 atoms in the conventional cell
Cell: a = 3.835 Å
Mn ×1 at 0.5000 0.5000 0.5000; neighbours 12 Zn at 2.71 Å
Zn ×3 at 0.5000 0.0000 0.0000; neighbours 4 Mn at 2.71 Å, 8 Zn at 2.71 Å
Volume 56.4 Å³ per formula unit, formation energy -6 kcal/mol

---

Li2Pt
Space group P6/mmm (No. 191), 3 atoms in the conventional cell
Cell: a = 4.138 Å, c = 2.649 Å
Li ×2 at 0.3333 0.6667 0.5000; neighbours 5 Li at 2.39–2.65 Å, 6 Pt at 2.73 Å
Pt ×1 at 0.0000 0.0000 0.0000; neighbours 2 Pt at 2.65 Å, 12 Li at 2.73 Å
Volume 39.3 Å³ per formula unit, formation energy -29 kcal/mol

---

Ce2Fe14C
Space group P4_2/mnm (No. 136), 68 atoms in the conventional cell
Cell: a = 8.749 Å, c = 11.861 Å
Ce ×4 at 0.3568 0.3568 0.0000; neighbours 1 C at 2.84 Å, 16 Fe at 3.02–3.36 Å, 3 Ce at 3.54–3.68 Å
Ce ×4 at 0.2396 0.7604 0.0000; neighbours 16 Fe at 2.99–3.23 Å, 2 C at 3.36 Å, 2 Ce at 3.68 Å
Fe ×16 at 0.0651 0.2744 0.1220; neighbours 1 C at 2.01 Å, 10 Fe at 2.47–2.89 Å, 2 Ce at 3.02–3.05 Å
Fe ×16 at 0.0359 0.3588 0.3237; neighbours 10 Fe at 2.37–2.63 Å, 2 Ce at 2.99–3.22 Å
Fe ×8 at 0.3171 0.3171 0.2552; neighbours 12 Fe at 2.62–2.79 Å, 2 Ce at 2.99–3.07 Å
Fe ×4 at 0.0000 0.5000 0.0000; neighbours 8 Fe at 2.45–2.51 Å, 4 Ce at 3.10–3.36 Å
Fe ×8 at 0.0975 0.0975 0.2949; neighbours 9 Fe at 2.37–2.76 Å, 3 Ce at 3.16–3.24 Å
Fe ×4 at 0.0000 0.0000 0.1075; neighbours 2 C at 2.03 Å, 9 Fe at 2.47–2.79 Å, 2 Ce at 3.23 Å
C ×4 at 0.1272 0.1272 0.0000; neighbours 6 Fe at 2.01 Å, 3 Ce at 2.84–3.36 Å
Volume 226.9 Å³ per formula unit, formation energy -8 kcal/mol

---

Cu13Ta24O72
Space group Pm (No. 6), 109 atoms in the conventional cell
Cell: a = 10.617 Å, b = 7.509 Å, c = 16.760 Å, β = 108.16 °
Ta: neighbours 6 O at 1.88–2.04 Å
Cu: neighbours 4 O at 1.96–2.10 Å
O: neighbours 0 to 1 Cu at 1.96–2.10 Å, 2 Ta at 1.88–2.04 Å
Volume 1269.7 Å³ per formula unit, formation energy -6401 kcal/mol

---

EuS2
Space group P4/nmm (No. 129), 6 atoms in the conventional cell, origin choice 2
Cell: a = 3.864 Å, c = 8.052 Å
Eu ×2 at 0.2500 0.2500 0.7214; neighbours 9 S at 2.82–2.96 Å
S ×2 at 0.2500 0.7500 0.0000; neighbours 4 Eu at 2.96 Å
S ×2 at 0.2500 0.2500 0.3664; neighbours 5 Eu at 2.82–2.86 Å
Volume 60.1 Å³ per formula unit, formation energy -113 kcal/mol

---

Sm3Al
Space group P6_3/mmc (No. 194), 8 atoms in the conventional cell
Cell: a = 6.821 Å, c = 5.375 Å
Sm ×6 at 0.8246 0.1754 0.7500; neighbours 14 Sm at 3.23–4.94 Å, 4 Al at 3.27–3.41 Å
Al ×2 at 0.6667 0.3333 0.2500; neighbours 12 Sm at 3.27–3.41 Å
Volume 108.3 Å³ per formula unit, formation energy -23 kcal/mol

Crystal structure (±0.07 eV per atom)

### PaAu2Sn
Space group Fm-3m (No. 225), 16 atoms in the conventional cell
Cell: a = 6.972 Å
Pa ×4 at 0.0000 0.0000 0.5000; neighbours 8 Au at 3.02 Å, 6 Sn at 3.49 Å, 12 Pa at 4.93 Å
Sn ×4 at 0.5000 0.0000 0.5000; neighbours 8 Au at 3.02 Å, 6 Pa at 3.49 Å
Au ×8 at 0.2500 0.7500 0.2500; neighbours 4 Sn at 3.02 Å, 4 Pa at 3.02 Å
Volume 84.7 Å³ per formula unit, formation energy -1.66 eV per formula unit

PaAu3
Space group Fm-3m (No. 225), 16 atoms in the conventional cell
Cell: a = 6.818 Å
Pa ×4 at 0.0000 0.5000 0.0000
Au ×8 at 0.7500 0.2500 0.2500
Au ×4 at 0.0000 0.0000 0.0000
Volume 79.2 Å³ per formula unit, formation energy -1.51 eV per formula unit

Ba2GPaO6, G = Pr, Nd, Sm, Gd and Dy, space group Fm-3m (No. 225) (±0.9 kcal/mol per atom)

compound,a (Å),volume per formula unit (Å³),formation energy from the elements (kcal/mol)
Ba2PrPaO6,8.932,178.2,-825
Ba2NdPaO6,8.907,176.7,-829
Ba2SmPaO6,8.860,173.9,-834
Ba2GdPaO6,8.822,171.6,-839
Ba2DyPaO6,8.776,169.0,-849